# Crystal structures (computed, from a machine-learned potential, ±5 kJ/mol per atom)

Pr6Fe13Cu
Space group I4/mcm (No. 140), 80 atoms in the conventional cell
Cell: a = 8.074 Å, c = 22.133 Å
Pr ×16 at 0.1633 0.6633 0.3080; neighbours 4 Fe at 2.89–3.26 Å, 10 Pr at 3.24–4.27 Å, 2 Cu at 3.28 Å
Pr ×8 at 0.0000 0.0000 0.1134; neighbours 1 Cu at 3.02 Å, 12 Fe at 3.07–3.26 Å, 5 Pr at 3.49–5.02 Å
Fe ×16 at 0.1778 0.6778 0.4384; neighbours 9 Fe at 2.45–2.73 Å, 3 Pr at 2.89–3.18 Å
Fe ×16 at 0.2080 0.0667 0.0000; neighbours 11 Fe at 2.42–3.53 Å, 2 Pr at 3.07 Å
Fe ×16 at 0.3848 0.8848 0.4013; neighbours 7 Fe at 2.50–2.64 Å, 5 Pr at 3.08–3.26 Å
Fe ×4 at 0.5000 0.0000 0.0000; neighbours 12 Fe at 2.42–2.55 Å
Cu ×4 at 0.5000 0.5000 0.2500; neighbours 10 Pr at 3.02–3.28 Å
Volume 360.7 Å³ per formula unit, formation energy 11 kJ/mol

FePt2Cu
Space group P4/mmm (No. 123), 4 atoms in the conventional cell
Cell: a = 2.742 Å, c = 7.155 Å
Fe ×1 at 0.5000 0.5000 0.0000; neighbours 8 Pt at 2.63 Å, 4 Fe at 2.74 Å
Cu ×1 at 0.5000 0.5000 0.5000; neighbours 8 Pt at 2.64 Å, 4 Cu at 2.74 Å
Pt ×2 at 0.0000 0.0000 0.7512; neighbours 4 Fe at 2.63 Å, 4 Cu at 2.64 Å, 4 Pt at 2.74 Å
Volume 53.8 Å³ per formula unit, formation energy -96 kJ/mol

FeRh2Cu
Space group Fm-3m (No. 225), 16 atoms in the conventional cell
Cell: a = 5.906 Å
Fe ×4 at 0.5000 0.0000 0.5000; neighbours 8 Rh at 2.56 Å, 6 Cu at 2.95 Å
Cu ×4 at 0.0000 0.0000 0.5000; neighbours 8 Rh at 2.56 Å, 6 Fe at 2.95 Å
Rh ×8 at 0.7500 0.2500 0.7500; neighbours 4 Cu at 2.56 Å, 4 Fe at 2.56 Å, 6 Rh at 2.95 Å
Volume 51.5 Å³ per formula unit, formation energy -11 kJ/mol

CuFeRh4S8
Space group F-43m (No. 216), 56 atoms in the conventional cell
Cell: a = 9.820 Å
Fe ×4 at 0.0000 0.0000 0.0000; neighbours 4 S at 2.30 Å
Cu ×4 at 0.7500 0.2500 0.7500; neighbours 4 S at 2.31 Å
Rh ×16 at 0.1236 0.8764 0.3764; neighbours 6 S at 2.34–2.38 Å
S ×16 at 0.8859 0.1141 0.6141; neighbours 1 Cu at 2.31 Å, 3 Rh at 2.34 Å
S ×16 at 0.8650 0.1350 0.1350; neighbours 1 Fe at 2.30 Å, 3 Rh at 2.38 Å
Volume 236.7 Å³ per formula unit, formation energy -746 kJ/mol

---

# Crystal structures (±3 kJ/mol per atom)

### CuFeRh4Se8
Space group F-43m (No. 216), 56 atoms in the conventional cell
Cell: a = 10.292 Å
Fe ×4 at 0.5000 0.0000 0.0000; neighbours 4 Se at 2.41 Å
Cu ×4 at 0.2500 0.2500 0.2500; neighbours 4 Se at 2.42 Å
Rh ×16 at 0.6237 0.8763 0.6237; neighbours 6 Se at 2.45–2.49 Å
Se ×16 at 0.3860 0.1140 0.3860; neighbours 1 Cu at 2.42 Å, 3 Rh at 2.45 Å
Se ×16 at 0.3649 0.1351 0.8649; neighbours 1 Fe at 2.41 Å, 3 Rh at 2.49 Å
Volume 272.5 Å³ per formula unit, formation energy -626 kJ/mol

### CuFe2S3
Space group P3m1 (No. 156), 6 atoms in the conventional cell
Cell: a = 3.757 Å, c = 9.102 Å
Fe ×1 at 0.3333 0.6667 0.2384; neighbours 4 S at 2.21–2.33 Å
Fe ×1 at 0.0000 0.0000 0.5870; neighbours 4 S at 2.30–2.32 Å
Cu ×1 at 0.6667 0.3333 0.9271; neighbours 4 S at 2.26–2.34 Å
S ×1 at 0.3333 0.6667 0.9958; neighbours 1 Fe at 2.21 Å, 3 Cu at 2.26 Å
S ×1 at 0.0000 0.0000 0.3318; neighbours 4 Fe at 2.32 Å
S ×1 at 0.6667 0.3333 0.6699; neighbours 3 Fe at 2.30 Å, 1 Cu at 2.34 Å
Volume 111.3 Å³ per formula unit, formation energy -248 kJ/mol